# Crystal structures (computed, ±0.05 eV/atom)

### LaNi4B
Space group P6/mmm (No. 191), 12 atoms in the conventional cell
Cell: a = 5.098 Å, c = 6.991 Å
La ×1 at 0.0000 0.0000 0.5000; neighbours 12 Ni at 2.93 Å, 6 B at 2.94 Å, 8 La at 3.50–5.10 Å
La ×1 at 0.0000 0.0000 0.0000; neighbours 18 Ni at 2.94–3.27 Å, 8 La at 3.50–5.10 Å
Ni ×2 at 0.3333 0.6667 0.0000; neighbours 9 Ni at 2.53–2.94 Å, 3 La at 2.94 Å
Ni ×6 at 0.5000 0.0000 0.2940; neighbours 2 B at 2.06 Å, 7 Ni at 2.53–2.88 Å, 4 La at 2.93–3.27 Å
B ×2 at 0.6667 0.3333 0.5000; neighbours 6 Ni at 2.06 Å, 3 La at 2.94 Å
Volume 78.7 Å³ per formula unit, formation energy -0.389 eV/atom
Same arrangement of atoms: CeCo4B, PrNi4B, UCo4B, CeNi4B

### CoHg3
Space group Pm-3m (No. 221), 4 atoms in the conventional cell
Cell: a = 4.169 Å
Co ×1 at 0.5000 0.5000 0.5000; neighbours 12 Hg at 2.95 Å
Hg ×3 at 0.5000 0.0000 0.0000; neighbours 4 Co at 2.95 Å, 8 Hg at 2.95 Å
Volume 72.4 Å³ per formula unit, formation energy 0.246 eV/atom
Same arrangement of atoms: K3Ag, ZnHg3, Ag3In, Rb3Re

### Pb3SO6
Space group P2_1/m (No. 11), 20 atoms in the conventional cell
Cell: a = 7.094 Å, b = 5.727 Å, c = 8.010 Å, β = 102.08 °
Pb ×2 at 0.2711 0.2500 0.6543; neighbours 5 O at 2.27–2.83 Å
Pb ×2 at 0.8959 0.2500 0.0824; neighbours 5 O at 2.18–2.73 Å
Pb ×2 at 0.4185 0.2500 0.1272; neighbours 7 O at 2.34–3.08 Å
S ×2 at 0.7958 0.2500 0.6414; neighbours 4 O at 1.46–1.50 Å
O ×4 at 0.3229 0.5000 0.8798; neighbours 4 Pb at 2.18–2.42 Å
O ×2 at 0.6759 0.2500 0.7748; neighbours 1 S at 1.50 Å, 4 Pb at 2.63–3.08 Å
O ×2 at 0.6684 0.2500 0.4723; neighbours 1 S at 1.46 Å, 1 Pb at 2.96 Å
O ×4 at 0.0781 0.5414 0.3348; neighbours 1 S at 1.48 Å, 2 Pb at 2.73–2.77 Å
Volume 159.1 Å³ per formula unit, formation energy -1.429 eV/atom

### LiCuPO4
Space group P2_1/c (No. 14), 28 atoms in the conventional cell
Cell: a = 6.062 Å, b = 4.648 Å, c = 9.872 Å, β = 92.83 °
Li ×2 at 0.0000 0.5000 0.0000; neighbours 6 O at 2.09–2.17 Å
Li ×2 at 0.5000 0.5000 0.0000; neighbours 6 O at 2.00–2.22 Å
Cu ×4 at 0.2452 0.5355 0.2819; neighbours 5 O at 1.94–2.22 Å
P ×4 at 0.2625 0.0807 0.0947; neighbours 4 O at 1.53–1.55 Å
O ×4 at 0.7444 0.2473 0.8952; neighbours 1 P at 1.53 Å, 1 Cu at 2.02 Å, 2 Li at 2.17–2.19 Å
O ×4 at 0.5173 0.7124 0.3506; neighbours 1 P at 1.54 Å, 1 Cu at 1.94 Å, 1 Li at 2.00 Å
O ×4 at 0.0788 0.2714 0.6728; neighbours 1 P at 1.55 Å, 2 Cu at 2.03–2.22 Å, 1 Li at 2.16 Å
O ×4 at 0.2300 0.1904 0.9474; neighbours 1 P at 1.54 Å, 1 Cu at 1.95 Å, 2 Li at 2.09–2.22 Å
Volume 69.5 Å³ per formula unit, formation energy -2.143 eV/atom